Crystal structures (calculated, from a machine-learned potential, ±5 kJ/mol per atom)

### RbHO
Space group Pnma (No. 62), 12 atoms in the conventional cell
Cell: a = 6.473 Å, b = 3.986 Å, c = 7.865 Å
Rb ×4 at 0.0029 0.7500 0.8061; neighbours 6 O at 2.83–3.38 Å
H ×4 at 0.9239 0.2500 0.5459; neighbours 1 O at 0.96 Å
O ×4 at 0.2163 0.7500 0.4132; neighbours 1 H at 0.96 Å, 6 Rb at 2.83–3.38 Å
Volume 50.7 Å³ per formula unit, formation energy -413 kJ/mol

---

### Nd2Mo3O12
Space group C2/c (No. 15), 68 atoms in the conventional cell
Cell: a = 7.659 Å, b = 11.553 Å, c = 11.468 Å, β = 109.19 °
Nd ×8 at 0.8246 0.1272 0.4068; neighbours 8 O at 2.38–2.48 Å
Mo ×4 at 0.0000 0.8800 0.2500; neighbours 4 O at 1.74–1.80 Å
Mo ×8 at 0.8433 0.3569 0.9478; neighbours 5 O at 1.73–2.21 Å
O ×8 at 0.0138 0.9593 0.3880; neighbours 1 Mo at 1.80 Å, 2 Nd at 2.47 Å
O ×8 at 0.1955 0.7934 0.2783; neighbours 1 Mo at 1.74 Å, 1 Nd at 2.42 Å
O ×8 at 0.3849 0.7132 0.0818; neighbours 2 Mo at 1.85–2.21 Å, 1 Nd at 2.40 Å
O ×8 at 0.8594 0.4624 0.0577; neighbours 1 Mo at 1.73 Å, 1 Nd at 2.48 Å
O ×8 at 0.5714 0.7970 0.9603; neighbours 1 Mo at 1.84 Å, 2 Nd at 2.38–2.45 Å
O ×8 at 0.7881 0.4303 0.8056; neighbours 1 Mo at 1.76 Å, 1 Nd at 2.40 Å
Volume 239.6 Å³ per formula unit, formation energy -4317 kJ/mol

---

### KHg11
Space group Pm-3m (No. 221), 36 atoms in the conventional cell
Cell: a = 9.542 Å
K ×3 at 0.0000 0.5000 0.0000; neighbours 20 Hg at 3.60–3.90 Å
Hg ×8 at 0.1545 0.1545 0.8455; neighbours 6 Hg at 2.95 Å, 3 K at 3.90 Å
Hg ×12 at 0.3449 0.3449 0.0000; neighbours 8 Hg at 2.96–3.04 Å, 2 K at 3.61 Å
Hg ×12 at 0.2667 0.2667 0.5000; neighbours 9 Hg at 3.04–3.15 Å, 1 K at 3.60 Å
Hg ×1 at 0.5000 0.5000 0.5000; neighbours 12 Hg at 3.15 Å
Volume 289.6 Å³ per formula unit, formation energy -123 kJ/mol

---

### KMg6Ga
Space group Pm (No. 6), 16 atoms in the conventional cell
Cell: a = 6.199 Å, b = 4.543 Å, c = 15.102 Å, β = 99.72 °
K ×1 at 0.5175 0.0000 0.2854; neighbours 13 Mg at 3.18–4.24 Å, 2 Ga at 3.32 Å, 2 K at 4.54 Å
K ×1 at 0.0163 0.0000 0.7852; neighbours 13 Mg at 3.19–4.25 Å, 2 Ga at 3.32 Å, 2 K at 4.54 Å
Mg ×1 at 0.1628 0.0000 0.0706; neighbours 2 Ga at 2.89 Å, 8 Mg at 3.07–3.35 Å, 2 K at 3.60–4.25 Å
Mg ×1 at 0.6556 0.0000 0.0664; neighbours 2 Ga at 2.82 Å, 9 Mg at 3.07–3.36 Å, 1 K at 3.55 Å
Mg ×1 at 0.5562 0.0000 0.8529; neighbours 7 Mg at 3.02–3.27 Å, 2 K at 3.19–3.33 Å
Mg ×1 at 0.3452 0.5000 0.9388; neighbours 1 Ga at 2.74 Å, 8 Mg at 3.02–3.36 Å, 2 K at 3.62 Å
Mg ×1 at 0.8567 0.5000 0.9687; neighbours 9 Mg at 3.08–3.38 Å, 2 K at 3.84 Å
Mg ×1 at 0.4547 0.5000 0.6954; neighbours 1 Ga at 3.15 Å, 7 Mg at 3.27–3.38 Å, 4 K at 3.95–4.19 Å
Mg ×1 at 0.6659 0.0000 0.5697; neighbours 2 Ga at 2.90 Å, 8 Mg at 3.06–3.36 Å, 2 K at 3.60–4.24 Å
Mg ×1 at 0.1589 0.0000 0.5664; neighbours 2 Ga at 2.82 Å, 9 Mg at 3.06–3.37 Å, 1 K at 3.56 Å
Mg ×1 at 0.0575 0.0000 0.3527; neighbours 7 Mg at 3.02–3.27 Å, 2 K at 3.18–3.33 Å
Mg ×1 at 0.8476 0.5000 0.4383; neighbours 1 Ga at 2.75 Å, 8 Mg at 3.02–3.37 Å, 2 K at 3.62 Å
Mg ×1 at 0.3591 0.5000 0.4686; neighbours 9 Mg at 3.08–3.38 Å, 2 K at 3.83 Å
Mg ×1 at 0.9524 0.5000 0.1955; neighbours 1 Ga at 3.15 Å, 7 Mg at 3.27–3.38 Å, 4 K at 3.94–4.20 Å
Ga ×1 at 0.4452 0.5000 0.1229; neighbours 6 Mg at 2.74–3.15 Å, 2 K at 3.32 Å
Ga ×1 at 0.9484 0.5000 0.6225; neighbours 6 Mg at 2.75–3.15 Å, 2 K at 3.32 Å
Volume 209.6 Å³ per formula unit, formation energy 86 kJ/mol

---

### Mg2MnCr3S8
Space group C2/m (No. 12), 28 atoms in the conventional cell
Cell: a = 12.508 Å, b = 7.121 Å, c = 7.100 Å, β = 124.27 °
Mg ×4 at 0.8779 0.0000 0.6244; neighbours 4 S at 2.38–2.42 Å
Mn ×2 at 0.5000 0.0000 0.5000; neighbours 6 S at 2.39–2.58 Å
Cr ×2 at 0.0000 0.5000 0.0000; neighbours 6 S at 2.42 Å
Cr ×4 at 0.7500 0.7500 0.0000; neighbours 6 S at 2.39–2.42 Å
S ×4 at 0.7340 0.0000 0.2132; neighbours 3 Cr at 2.42 Å, 1 Mg at 2.42 Å
S ×4 at 0.7512 0.5000 0.2263; neighbours 1 Mg at 2.38 Å, 2 Cr at 2.39 Å, 1 Mn at 2.58 Å
S ×8 at 0.9833 0.7261 0.2359; neighbours 1 Mn at 2.39 Å, 2 Cr at 2.42 Å, 1 Mg at 2.42 Å
Volume 261.3 Å³ per formula unit, formation energy -1523 kJ/mol

---

### La2Fe4Sb5
Space group Cm (No. 8), 22 atoms in the conventional cell
Cell: a = 26.471 Å, b = 4.384 Å, c = 4.311 Å, β = 99.36 °
La ×2 at 0.8449 0.5000 0.3517; neighbours 4 Fe at 3.24–3.75 Å, 9 Sb at 3.27–4.30 Å, 4 La at 4.31–4.38 Å
La ×2 at 0.6497 0.0000 0.6532; neighbours 9 Sb at 3.27–3.70 Å, 2 Fe at 3.35 Å, 4 La at 4.31–4.38 Å
Fe ×2 at 0.5008 0.5000 0.0146; neighbours 6 Fe at 2.45–2.61 Å, 6 Sb at 2.77–3.39 Å
Fe ×2 at 0.9519 0.0000 0.4805; neighbours 7 Fe at 2.45–3.45 Å, 4 Sb at 2.65–2.73 Å, 2 La at 3.55 Å
Fe ×2 at 0.9494 0.5000 0.8609; neighbours 6 Fe at 2.61–3.45 Å, 4 Sb at 2.64–2.72 Å, 2 La at 3.24–3.75 Å
Fe ×2 at 0.5525 0.5000 0.5619; neighbours 4 Sb at 2.50–2.60 Å, 3 Fe at 2.53–2.63 Å, 2 La at 3.35 Å
Sb ×2 at 0.7479 0.0000 0.2525; neighbours 4 Sb at 3.07 Å, 4 La at 3.35 Å
Sb ×2 at 0.7473 0.5000 0.7527; neighbours 4 Sb at 3.07 Å, 4 La at 3.33–3.36 Å
Sb ×2 at 0.6068 0.5000 0.1108; neighbours 3 Fe at 2.56–2.77 Å, 4 La at 3.27 Å
Sb ×2 at 0.8905 0.0000 0.9068; neighbours 5 Fe at 2.65–2.88 Å, 4 La at 3.27–3.32 Å
Sb ×2 at 0.5090 0.0000 0.4259; neighbours 10 Fe at 2.50–3.39 Å, 2 La at 3.70–4.30 Å
Volume 246.8 Å³ per formula unit, formation energy -519 kJ/mol